Relaxed crystal structures (calculated, machine-learned potential, ±0.07 eV/atom)

### OsAuBi2
Space group Fm-3m (No. 225), 16 atoms in the conventional cell
Cell: a = 6.946 Å
Bi ×8 at 0.2500 0.2500 0.7500; neighbours 4 Au at 3.01 Å, 4 Os at 3.01 Å, 6 Bi at 3.47 Å
Os ×4 at 0.0000 0.5000 0.0000; neighbours 8 Bi at 3.01 Å, 6 Au at 3.47 Å
Au ×4 at 0.0000 0.0000 0.0000; neighbours 8 Bi at 3.01 Å, 6 Os at 3.47 Å
Volume 83.8 Å³ per formula unit, formation energy 0.800 eV/atom
Same arrangement of atoms: VRh2Cu, Er2TcAg, TiRh2Cd, LiZrCu2

---

### PaAu2Bi
Space group Fm-3m (No. 225), 16 atoms in the conventional cell
Cell: a = 7.109 Å
Pa ×4 at 0.5000 0.5000 0.5000; neighbours 8 Au at 3.08 Å, 6 Bi at 3.55 Å
Bi ×4 at 0.0000 0.0000 0.0000; neighbours 8 Au at 3.08 Å, 6 Pa at 3.55 Å
Au ×8 at 0.7500 0.7500 0.2500; neighbours 4 Bi at 3.08 Å, 4 Pa at 3.08 Å
Volume 89.8 Å³ per formula unit, formation energy -0.250 eV/atom
Same arrangement of atoms: SrAcTl2, SrCaHg2, DyHoIn2, YHoIn2

---

### PmAu2Bi
Space group Fm-3m (No. 225), 16 atoms in the conventional cell
Cell: a = 7.152 Å
Pm ×4 at 0.5000 0.5000 0.5000; neighbours 8 Au at 3.10 Å, 6 Bi at 3.58 Å
Bi ×4 at 0.0000 0.5000 0.5000; neighbours 8 Au at 3.10 Å, 6 Pm at 3.58 Å
Au ×8 at 0.7500 0.7500 0.2500; neighbours 4 Bi at 3.10 Å, 4 Pm at 3.10 Å
Volume 91.5 Å³ per formula unit, formation energy -0.575 eV/atom
Same arrangement of atoms: Mg2PrEr, Li2CdIn, MgYbHg2, SmErHg2

---

### Pr3Au3Bi4
Space group I-43d (No. 220), 40 atoms in the conventional cell
Cell: a = 10.135 Å
Pr ×12 at 0.2500 0.3750 0.0000; neighbours 4 Au at 3.10 Å, 8 Bi at 3.45–3.56 Å, 8 Pr at 4.74 Å
Bi ×16 at 0.3383 0.6617 0.1617; neighbours 3 Au at 2.86 Å, 6 Pr at 3.45–3.56 Å
Au ×12 at 0.2500 0.8750 0.0000; neighbours 4 Bi at 2.86 Å, 4 Pr at 3.10 Å
Volume 260.2 Å³ per formula unit, formation energy -0.865 eV/atom
Same arrangement of atoms: Y3Cu3Sb4, U3Ni3Sn4, Th3Ni3Sn4, Er3Au3Sb4

---

### Pu2AuBi
Space group Fm-3m (No. 225), 16 atoms in the conventional cell
Cell: a = 7.471 Å
Pu ×8 at 0.7500 0.7500 0.2500; neighbours 4 Bi at 3.24 Å, 4 Au at 3.24 Å, 6 Pu at 3.74 Å
Bi ×4 at 0.0000 0.0000 0.0000; neighbours 8 Pu at 3.24 Å
Au ×4 at 0.5000 0.5000 0.5000; neighbours 8 Pu at 3.24 Å
Volume 104.3 Å³ per formula unit, formation energy -0.584 eV/atom
Same arrangement of atoms: LiY2Tl, Eu2AgSb, Ce2AgPb

---

### SmAuBi2
Space group P4/nmm (No. 129), 8 atoms in the conventional cell, origin choice 2
Cell: a = 4.573 Å, c = 9.778 Å
Sm ×2 at 0.2500 0.2500 0.2372; neighbours 4 Au at 3.26 Å, 9 Bi at 3.27–4.17 Å, 4 Sm at 4.57 Å
Bi ×2 at 0.7500 0.7500 0.1897; neighbours 4 Au at 2.94 Å, 5 Sm at 3.27–4.17 Å
Bi ×2 at 0.7500 0.2500 0.5000; neighbours 4 Bi at 3.23 Å, 4 Sm at 3.44 Å
Au ×2 at 0.7500 0.2500 0.0000; neighbours 4 Bi at 2.94 Å, 4 Au at 3.23 Å, 4 Sm at 3.26 Å
Volume 102.2 Å³ per formula unit, formation energy -0.661 eV/atom
Same arrangement of atoms: PrPdSb2, PrAuBi2, NdPdSb2, CeAuBi2

---

### SrAuBi
Space group P6_3/mmc (No. 194), 6 atoms in the conventional cell
Cell: a = 5.452 Å, c = 6.447 Å
Sr ×2 at 0.3333 0.6667 0.7500; neighbours 5 Bi at 3.15–3.22 Å, 6 Au at 3.54 Å, 6 Sr at 4.51 Å
Bi ×2 at 0.6667 0.3333 0.7500; neighbours 5 Sr at 3.15–3.22 Å, 6 Au at 3.54 Å
Au ×2 at 0.0000 0.0000 0.0000; neighbours 2 Au at 3.22 Å, 6 Sr at 3.54 Å, 6 Bi at 3.54 Å
Volume 83.0 Å³ per formula unit, formation energy -0.341 eV/atom
Same arrangement of atoms: MnCoSn

---

### Tb5Au2Bi
Space group I4/mcm (No. 140), 32 atoms in the conventional cell
Cell: a = 7.962 Å, c = 13.309 Å
Tb ×4 at 0.5000 0.5000 0.0000; neighbours 4 Au at 3.09 Å, 2 Bi at 3.33 Å, 8 Tb at 3.55 Å
Tb ×16 at 0.6563 0.1563 0.3575; neighbours 3 Au at 3.01 Å, 2 Bi at 3.33 Å, 11 Tb at 3.52–4.25 Å
Bi ×4 at 0.0000 0.0000 0.2500; neighbours 10 Tb at 3.33 Å
Au ×8 at 0.1362 0.6362 0.5000; neighbours 8 Tb at 3.01–3.09 Å, 1 Au at 3.07 Å
Volume 210.9 Å³ per formula unit, formation energy -0.753 eV/atom
Same arrangement of atoms: Tm5Ni2Bi, Y5Pd2Sb, Ho5Ni2Bi, Tb5Pt2Bi